## Relaxed crystal structures (calculated, machine-learned potential, ±0.03 eV per atom)

CaBiSbO5
Space group P2_1/c (No. 14), 32 atoms in the conventional cell
Cell: a = 5.785 Å, b = 12.079 Å, c = 8.354 Å, β = 109.55 °
Ca ×4 at 0.5453 0.0897 0.1814; neighbours 6 O at 2.26–2.44 Å
Bi ×4 at 0.0400 0.9088 0.1608; neighbours 6 O at 2.10–2.84 Å
Sb ×4 at 0.1515 0.3570 0.9691; neighbours 4 O at 1.86–1.88 Å
O ×4 at 0.7837 0.9382 0.3293; neighbours 1 Sb at 1.87 Å, 1 Ca at 2.38 Å, 1 Bi at 2.39 Å
O ×4 at 0.2539 0.0586 0.3161; neighbours 1 Sb at 1.88 Å, 1 Bi at 2.33 Å, 1 Ca at 2.35 Å
O ×4 at 0.1741 0.8123 0.6145; neighbours 1 Sb at 1.86 Å, 1 Ca at 2.26 Å, 1 Bi at 2.84 Å
O ×4 at 0.7771 0.4785 0.5153; neighbours 2 Bi at 2.10–2.24 Å, 2 Ca at 2.38–2.44 Å
O ×4 at 0.6997 0.7172 0.4990; neighbours 1 Sb at 1.87 Å, 1 Ca at 2.28 Å, 1 Bi at 2.50 Å
Volume 137.5 Å³ per formula unit, formation energy -15.10 eV per formula unit

---

SrCaBiSbO6
Space group F-43m (No. 216), 40 atoms in the conventional cell
Cell: a = 8.390 Å
Sr ×4 at 0.7500 0.2500 0.2500; neighbours 12 O at 2.97 Å
Ca ×4 at 0.7500 0.2500 0.7500; neighbours 12 O at 2.97 Å
Bi ×4 at 0.0000 0.0000 0.0000; neighbours 6 O at 2.24 Å
Sb ×4 at 0.5000 0.0000 0.0000; neighbours 6 O at 1.96 Å
O ×24 at 0.7667 0.5000 0.0000; neighbours 1 Sb at 1.96 Å, 1 Bi at 2.24 Å, 2 Ca at 2.97 Å, 2 Sr at 2.97 Å
Volume 147.7 Å³ per formula unit, formation energy -20.91 eV per formula unit
Same arrangement of atoms: BaSrCoPrO6, SmEuNbVO6, NaBaSmMnO6, NaSrGdSeO6


## Relaxed crystal structures (±0.03 eV/atom)

### Ca3Bi2Si3O12
Space group Ia-3d (No. 230), 160 atoms in the conventional cell
Cell: a = 12.653 Å
Ca ×24 at 0.1250 0.0000 0.2500; neighbours 8 O at 2.47–2.54 Å
Si ×24 at 0.2500 0.6250 0.5000; neighbours 4 O at 1.65 Å
Bi ×16 at 0.2500 0.7500 0.7500; neighbours 6 O at 2.32 Å
O ×96 at 0.3316 0.0422 0.5588; neighbours 1 Si at 1.65 Å, 1 Bi at 2.32 Å, 2 Ca at 2.47–2.54 Å
Volume 253.2 Å³ per formula unit, formation energy -2.768 eV/atom

---

### SrCaSmBiO6
Space group P-1 (No. 2), 20 atoms in the conventional cell
Cell: a = 5.800 Å, b = 6.001 Å, c = 8.330 Å, α = 90.02 °, β = 90.22 °, γ = 90.17 °
Sr ×2 at 0.5111 0.4476 0.7517; neighbours 8 O at 2.49–2.98 Å
Ca ×2 at 0.9848 0.9502 0.7491; neighbours 8 O at 2.34–3.03 Å
Sm ×1 at 0.5000 0.0000 0.0000; neighbours 6 O at 2.26–2.31 Å
Sm ×1 at 0.0000 0.5000 0.5000; neighbours 6 O at 2.29 Å
Bi ×1 at 0.0000 0.5000 0.0000; neighbours 6 O at 2.08–2.11 Å
Bi ×1 at 0.5000 0.0000 0.5000; neighbours 6 O at 2.09–2.10 Å
O ×2 at 0.1790 0.7922 0.0663; neighbours 1 Bi at 2.11 Å, 1 Sm at 2.31 Å, 2 Ca at 2.38–3.02 Å, 1 Sr at 2.76 Å
O ×2 at 0.3144 0.2860 0.4418; neighbours 1 Bi at 2.09 Å, 1 Sm at 2.29 Å, 2 Sr at 2.49–2.98 Å, 1 Ca at 2.74 Å
O ×2 at 0.2935 0.3125 0.0455; neighbours 1 Bi at 2.08 Å, 1 Sm at 2.26 Å, 2 Sr at 2.49–2.87 Å, 1 Ca at 2.83 Å
O ×2 at 0.2092 0.8126 0.4372; neighbours 1 Bi at 2.09 Å, 1 Sm at 2.29 Å, 2 Ca at 2.39–3.03 Å, 1 Sr at 2.75 Å
O ×2 at 0.3788 0.0358 0.7363; neighbours 1 Bi at 2.10 Å, 1 Sm at 2.31 Å, 1 Ca at 2.34 Å, 1 Sr at 2.59 Å
O ×2 at 0.0986 0.5624 0.7630; neighbours 1 Bi at 2.09 Å, 1 Sm at 2.29 Å, 1 Ca at 2.42 Å, 1 Sr at 2.49 Å
Volume 145.0 Å³ per formula unit, formation energy -2.659 eV/atom

---

### SrCaSmBiO6
Space group F-43m (No. 216), 40 atoms in the conventional cell
Cell: a = 8.517 Å
Sr ×4 at 0.0000 0.5000 0.5000; neighbours 12 O at 3.01 Å
Ca ×4 at 0.5000 0.5000 0.5000; neighbours 12 O at 3.01 Å
Sm ×4 at 0.7500 0.2500 0.2500; neighbours 6 O at 2.21 Å
Bi ×4 at 0.7500 0.2500 0.7500; neighbours 6 O at 2.05 Å
O ×24 at 0.0099 0.7500 0.7500; neighbours 1 Bi at 2.05 Å, 1 Sm at 2.21 Å, 2 Sr at 3.01 Å, 2 Ca at 3.01 Å
Volume 154.4 Å³ per formula unit, formation energy -2.465 eV/atom

---

### CaBiSnO5
Space group Pc (No. 7), 32 atoms in the conventional cell
Cell: a = 5.843 Å, b = 11.036 Å, c = 8.555 Å, β = 107.56 °
Ca ×2 at 0.5335 0.8461 0.1732; neighbours 6 O at 2.24–2.63 Å
Ca ×2 at 0.4646 0.6494 0.8235; neighbours 6 O at 2.24–2.58 Å
Sn ×2 at 0.1253 0.1346 0.9478; neighbours 5 O at 1.95–2.57 Å
Sn ×2 at 0.8984 0.3780 0.0592; neighbours 5 O at 1.93–2.09 Å
Bi ×2 at 0.0213 0.6570 0.1433; neighbours 6 O at 2.06–2.14 Å
Bi ×2 at 0.9571 0.8577 0.8409; neighbours 6 O at 2.18–2.64 Å
O ×2 at 0.8508 0.6846 0.3290; neighbours 2 Sn at 2.02–2.57 Å, 1 Bi at 2.14 Å, 1 Ca at 2.63 Å
O ×2 at 0.2675 0.7752 0.3013; neighbours 1 Sn at 1.97 Å, 1 Bi at 2.10 Å, 1 Ca at 2.29 Å
O ×2 at 0.1737 0.5116 0.6983; neighbours 1 Bi at 2.06 Å, 1 Sn at 2.08 Å, 1 Ca at 2.29 Å
O ×2 at 0.7789 0.2094 0.5139; neighbours 2 Bi at 2.11–2.18 Å, 2 Ca at 2.34–2.58 Å
O ×2 at 0.7487 0.4591 0.5044; neighbours 1 Sn at 1.99 Å, 1 Bi at 2.11 Å, 1 Ca at 2.24 Å
O ×2 at 0.7094 0.2956 0.1765; neighbours 1 Sn at 1.93 Å, 1 Ca at 2.25 Å, 1 Bi at 2.39 Å
O ×2 at 0.2119 0.2869 0.4852; neighbours 2 Bi at 2.09–2.28 Å, 2 Ca at 2.41–2.54 Å
O ×2 at 0.1587 0.2431 0.1347; neighbours 2 Sn at 1.96–2.09 Å, 1 Ca at 2.34 Å, 1 Bi at 2.64 Å
O ×2 at 0.2855 0.0216 0.5025; neighbours 1 Sn at 1.95 Å, 1 Ca at 2.26 Å, 1 Bi at 2.40 Å
O ×2 at 0.8147 0.9458 0.3665; neighbours 1 Sn at 1.95 Å, 1 Ca at 2.24 Å, 1 Bi at 2.36 Å
Volume 131.5 Å³ per formula unit, formation energy -1.863 eV/atom